Crystal structures (computed, from a machine-learned potential, ±0.03 eV/atom)

SmEu2TaO6
Space group Fm-3m (No. 225), 40 atoms in the conventional cell
Cell: a = 8.406 Å
Sm ×4 at 0.0000 0.5000 0.0000; neighbours 6 O at 2.23 Å
Eu ×8 at 0.2500 0.7500 0.7500; neighbours 12 O at 2.97 Å
Ta ×4 at 0.0000 0.5000 0.5000; neighbours 6 O at 1.97 Å
O ×24 at 0.7345 0.5000 0.0000; neighbours 1 Ta at 1.97 Å, 1 Sm at 2.23 Å, 4 Eu at 2.97 Å
Volume 148.5 Å³ per formula unit, formation energy −3.342 eV/atom
Same arrangement of atoms: Rb2AgGaBr6, Ca2FeWO6, CoPb2NbO6, K2LiCeBr6

MgZn2Bi3O8
Space group P-1 (No. 2), 14 atoms in the conventional cell
Cell: a = 5.263 Å, b = 6.357 Å, c = 6.636 Å, α = 101.07 °, β = 111.95 °, γ = 91.24 °
Mg ×1 at 0.5000 0.5000 0.5000; neighbours 6 O at 2.05–2.27 Å
Zn ×2 at 0.8775 0.2391 0.3299; neighbours 4 O at 1.90–2.03 Å
Bi ×1 at 0.5000 0.0000 0.5000; neighbours 6 O at 2.20–2.24 Å
Bi ×2 at 0.2068 0.3162 0.9270; neighbours 5 O at 2.06–2.77 Å
O ×2 at 0.6335 0.4558 0.2081; neighbours 1 Zn at 1.98 Å, 2 Bi at 2.15–2.34 Å, 1 Mg at 2.27 Å
O ×2 at 0.2363 0.2263 0.3275; neighbours 1 Zn at 1.90 Å, 1 Mg at 2.05 Å, 2 Bi at 2.20–2.77 Å
O ×2 at 0.1994 0.7065 0.3880; neighbours 1 Zn at 2.03 Å, 1 Mg at 2.09 Å, 2 Bi at 2.24–2.34 Å
O ×2 at 0.6614 0.9463 0.2287; neighbours 1 Zn at 2.02 Å, 2 Bi at 2.06–2.24 Å
Volume 201.0 Å³ per formula unit, formation energy −1.510 eV/atom

NaLaAlPS2O12
Space group P1 (No. 1), 108 atoms in the conventional cell
Cell: a = 8.211 Å, b = 8.271 Å, c = 23.364 Å, α = 89.14 °, β = 89.28 °, γ = 60.95 °
Na: neighbours 5 to 7 O at 2.21–3.04 Å
La: neighbours 7 to 8 O at 2.24–3.39 Å
Al: neighbours 6 O at 1.77–2.04 Å
P: neighbours 4 O at 1.50–1.57 Å
S: neighbours 4 O at 1.44–1.50 Å
O: neighbours 0 to 1 P at 1.50–1.57 Å, 0 to 1 Al at 1.77–2.04 Å, 0 to 1 S at 1.44–1.50 Å, 0 to 2 La at 2.24–3.39 Å, 0 to 2 Na at 2.21–3.04 Å
Volume 231.2 Å³ per formula unit, formation energy −2.508 eV/atom

ZnN3Cl5
Space group P2_1/c (No. 14), 36 atoms in the conventional cell
Cell: a = 9.502 Å, b = 12.637 Å, c = 7.217 Å, β = 103.49 °
Zn ×4 at 0.7860 0.2600 0.6082; neighbours 1 N at 2.06 Å, 3 Cl at 2.18–2.31 Å
N ×4 at 0.7049 0.8829 0.1413; neighbours 2 Cl at 1.68 Å
N ×4 at 0.3645 0.5194 0.0666; neighbours 1 Cl at 1.58 Å
N ×4 at 0.1155 0.8855 0.3858; neighbours 1 Cl at 1.50 Å, 1 Zn at 2.06 Å
Cl ×4 at 0.6329 0.2344 0.8093; neighbours 2 Zn at 2.30 Å
Cl ×4 at 0.8036 0.0188 0.5240; neighbours 2 N at 1.50–1.58 Å
Cl ×4 at 0.8097 0.7250 0.6451; neighbours 1 N at 1.68 Å
Cl ×4 at 0.3644 0.4262 0.5830; neighbours 1 N at 1.69 Å
Cl ×4 at 0.9371 0.1075 0.1682; neighbours 1 Zn at 2.18 Å
Volume 210.7 Å³ per formula unit, formation energy 0.676 eV/atom

MgFe4O4F4
Space group C2 (No. 5), 26 atoms in the conventional cell
Cell: a = 9.822 Å, b = 5.704 Å, c = 6.957 Å, β = 128.75 °
Mg ×2 at 0.0000 0.5961 0.5000; neighbours 4 F at 1.95–2.00 Å, 2 O at 2.06 Å
Fe ×4 at 0.2444 0.8196 0.0657; neighbours 3 O at 1.86–1.90 Å, 2 F at 2.01–2.16 Å
Fe ×4 at 0.6466 0.5999 0.3862; neighbours 3 O at 1.93–2.08 Å, 2 F at 2.12–2.15 Å
O ×4 at 0.8003 0.3613 0.3726; neighbours 3 Fe at 1.86–2.08 Å, 1 Mg at 2.06 Å
O ×4 at 0.6003 0.5828 0.8846; neighbours 3 Fe at 1.90–1.93 Å
F ×4 at 0.9381 0.5801 0.1658; neighbours 1 Mg at 2.00 Å, 2 Fe at 2.01–2.16 Å
F ×4 at 0.8166 0.8290 0.3764; neighbours 1 Mg at 1.95 Å, 2 Fe at 2.12–2.15 Å
Volume 152.0 Å³ per formula unit, formation energy −2.189 eV/atom

BaCaPrSbO6
Space group P222 (No. 16), 40 atoms in the conventional cell
Cell: a = 8.361 Å, b = 8.377 Å, c = 8.399 Å
Ba ×1 at 0.0000 0.5000 0.0000; neighbours 12 O at 2.84–3.13 Å
Ba ×1 at 0.5000 0.0000 0.5000; neighbours 12 O at 2.84–3.04 Å
Ba ×1 at 0.0000 0.5000 0.5000; neighbours 12 O at 2.66–3.55 Å
Ba ×1 at 0.5000 0.5000 0.0000; neighbours 12 O at 2.64–3.29 Å
Ca ×1 at 0.5000 0.0000 0.0000; neighbours 8 O at 2.44–2.83 Å
Ca ×1 at 0.5000 0.5000 0.5000; neighbours 8 O at 2.38–3.13 Å
Ca ×1 at 0.0000 0.0000 0.5000; neighbours 8 O at 2.42–3.01 Å
Ca ×1 at 0.0000 0.0000 0.0000; neighbours 4 O at 2.39 Å
Pr ×4 at 0.2508 0.7537 0.2512; neighbours 6 O at 2.28–2.35 Å
Sb ×4 at 0.7481 0.2430 0.7510; neighbours 6 O at 1.97–2.00 Å
O ×4 at 0.7093 0.2649 0.9823; neighbours 1 Sb at 1.98 Å, 1 Pr at 2.29 Å, 2 Ba at 2.64–3.13 Å, 1 Ca at 2.83 Å
O ×4 at 0.7892 0.4769 0.7357; neighbours 1 Sb at 1.99 Å, 1 Pr at 2.35 Å, 3 Ba at 2.66–3.29 Å, 1 Ca at 3.13 Å
O ×4 at 0.9786 0.1991 0.7971; neighbours 1 Sb at 2.00 Å, 1 Pr at 2.35 Å, 2 Ca at 2.39–3.01 Å, 2 Ba at 3.05–3.55 Å
O ×4 at 0.7991 0.2062 0.5221; neighbours 1 Sb at 1.99 Å, 1 Pr at 2.34 Å, 1 Ca at 2.42 Å, 2 Ba at 2.99–3.04 Å
O ×4 at 0.6896 0.0170 0.7798; neighbours 1 Sb at 1.97 Å, 1 Pr at 2.28 Å, 1 Ca at 2.44 Å, 1 Ba at 2.84 Å
O ×4 at 0.5216 0.2946 0.6946; neighbours 1 Sb at 2.00 Å, 1 Pr at 2.34 Å, 1 Ca at 2.38 Å, 2 Ba at 2.97–3.09 Å
Volume 147.1 Å³ per formula unit, formation energy −2.916 eV/atom